Crystal structures (computed, ±0.05 eV/atom)

### GeSb2Te4
Space group R-3m (No. 166), 21 atoms in the conventional cell
Cell: a = 4.237 Å, c = 38.782 Å
Ge ×3 at 0.3333 0.6667 0.6667
Sb ×6 at 0.3333 0.6667 0.5244
Te ×6 at 0.0000 0.0000 0.5697
Te ×6 at 0.3333 0.6667 0.3747
Volume 201.0 Å³ per formula unit, formation energy 0.022 eV/atom

### GeSb2Te4
Space group R3m (No. 160), 21 atoms in the conventional cell
Cell: a = 4.207 Å, c = 41.097 Å
Ge ×3 at 0.3333 0.6667 0.0960
Sb ×3 at 0.3333 0.6667 0.2392
Sb ×3 at 0.0000 0.0000 0.0028
Te ×3 at 0.0000 0.0000 0.1305
Te ×3 at 0.6667 0.3333 0.1975
Te ×3 at 0.0000 0.0000 0.2887
Te ×3 at 0.6667 0.3333 0.0455
Volume 210.0 Å³ per formula unit, formation energy -0.093 eV/atom

### Ge2Sb2Te5
Space group P1 (No. 1), 9 atoms in the conventional cell
Cell: a = 6.052 Å, b = 7.271 Å, c = 7.290 Å, α = 80.10 °, β = 67.48 °, γ = 66.04 °
Ge ×1 at 0.5395 0.9930 0.9806
Ge ×1 at 0.9411 0.8006 0.3626
Sb ×1 at 0.3237 0.5717 0.7896
Sb ×1 at 0.7072 0.4182 0.2045
Te ×1 at 0.1801 0.3993 0.2293
Te ×1 at 0.5665 0.1868 0.6145
Te ×1 at 0.9848 0.0054 0.0037
Te ×1 at 0.3725 0.8147 0.4091
Te ×1 at 0.7847 0.6103 0.8062
Volume 270.7 Å³ per formula unit, formation energy -0.047 eV/atom

### Ge2Sb2Te5
Space group P-3m1 (No. 164), 9 atoms in the conventional cell
Cell: a = 4.173 Å, c = 17.456 Å
Ge ×2 at 0.0000 0.0000 0.3365
Sb ×2 at 0.3333 0.6667 0.1151
Te ×1 at 0.0000 0.0000 0.0000
Te ×2 at 0.3333 0.6667 0.7846
Te ×2 at 0.3333 0.6667 0.4177
Volume 263.3 Å³ per formula unit, formation energy -0.075 eV/atom

### Ti20Ge9Sb3
Space group Pm (No. 6), 32 atoms in the conventional cell
Cell: a = 7.619 Å, b = 5.257 Å, c = 13.308 Å, β = 90.15 °
Ti ×2 at 0.0056 0.2440 0.6661
Ti ×2 at 0.5031 0.2468 0.1716
Ti ×2 at 0.4931 0.2440 0.8308
Ti ×2 at 0.0041 0.2468 0.3296
Ti ×1 at 0.2639 0.5000 0.4994
Ti ×1 at 0.7624 0.5000 0.0067
Ti ×1 at 0.6131 0.5000 0.6228
Ti ×1 at 0.1184 0.5000 0.1316
Ti ×1 at 0.1311 0.5000 0.8689
Ti ×1 at 0.6193 0.5000 0.3695
Ti ×1 at 0.7457 0.0000 0.4999
Ti ×1 at 0.2414 0.0000 0.9996
Ti ×1 at 0.8737 0.0000 0.8761
Ti ×1 at 0.3756 0.0000 0.3723
Ti ×1 at 0.3711 0.0000 0.6280
Ti ×1 at 0.8726 0.0000 0.1288
Ge ×1 at 0.3039 0.5000 0.3048
Ge ×1 at 0.3030 0.5000 0.6936
Ge ×1 at 0.8036 0.5000 0.1982
Ge ×1 at 0.6106 0.0000 0.0014
Ge ×1 at 0.1147 0.0000 0.4979
Ge ×1 at 0.6936 0.0000 0.6931
Ge ×1 at 0.1964 0.0000 0.1938
Ge ×1 at 0.1913 0.0000 0.8058
Ge ×1 at 0.6975 0.0000 0.3067
Sb ×1 at 0.8918 0.5000 0.4984
Sb ×1 at 0.3919 0.5000 0.0025
Sb ×1 at 0.8016 0.5000 0.8042
Volume 533.0 Å³ per formula unit, formation energy -0.689 eV/atom

### TiGeSb
Space group P4/nmm (No. 129), 6 atoms in the conventional cell, origin choice 2
Cell: a = 3.686 Å, c = 8.184 Å
Ti ×2 at 0.2500 0.2500 0.7518
Ge ×2 at 0.2500 0.7500 0.0000
Sb ×2 at 0.2500 0.2500 0.3835
Volume 55.6 Å³ per formula unit, formation energy -0.492 eV/atom

### Zr2GeSb2
Space group C2/m (No. 12), 10 atoms in the conventional cell
Cell: a = 4.958 Å, b = 3.985 Å, c = 11.699 Å, β = 98.31 °
Zr ×4 at 0.5987 0.5000 0.6621
Ge ×2 at 0.0000 0.5000 0.5000
Sb ×4 at 0.8355 0.5000 0.1469
Volume 114.3 Å³ per formula unit, formation energy -0.516 eV/atom

### Zr4GeSb7
Space group Pm (No. 6), 12 atoms in the conventional cell
Cell: a = 7.283 Å, b = 3.932 Å, c = 9.537 Å, β = 90.52 °
Zr ×1 at 0.7583 0.5000 0.3397
Zr ×1 at 0.2640 0.5000 0.1682
Zr ×1 at 0.2408 0.0000 0.6591
Zr ×1 at 0.7415 0.0000 0.8347
Ge ×1 at 0.3668 0.5000 0.4551
Sb ×1 at 0.4330 0.5000 0.8509
Sb ×1 at 0.9287 0.5000 0.6433
Sb ×1 at 0.5703 0.0000 0.1492
Sb ×1 at 0.0788 0.0000 0.3593
Sb ×1 at 0.8705 0.5000 0.0465
Sb ×1 at 0.6124 0.0000 0.5392
Sb ×1 at 0.1349 0.0000 0.9549
Volume 273.1 Å³ per formula unit, formation energy -0.698 eV/atom